Crystal structures (computed, machine-learned potential, ±0.05 eV per atom)

### MgY2Ir
Space group Fm-3m (No. 225), 16 atoms in the conventional cell
Cell: a = 7.056 Å
Y ×8 at 0.7500 0.7500 0.7500; neighbours 4 Ir at 3.06 Å, 4 Mg at 3.06 Å, 6 Y at 3.53 Å
Mg ×4 at 0.0000 0.5000 0.5000; neighbours 8 Y at 3.06 Å
Ir ×4 at 0.0000 0.0000 0.5000; neighbours 8 Y at 3.06 Å
Volume 87.8 Å³ per formula unit, formation energy -1.72 eV per formula unit

### MgY4Ir
Space group F-43m (No. 216), 96 atoms in the conventional cell
Cell: a = 13.726 Å
Y ×16 at 0.8462 0.8462 0.3462; neighbours 3 Ir at 2.83 Å, 9 Y at 3.50–3.73 Å, 3 Mg at 3.51 Å
Y ×24 at 0.1882 0.0000 0.0000; neighbours 2 Ir at 2.81 Å, 2 Mg at 3.54 Å, 10 Y at 3.64–3.69 Å
Y ×24 at 0.0619 0.7500 0.2500; neighbours 2 Mg at 3.33 Å, 2 Ir at 3.50 Å, 10 Y at 3.50–3.65 Å
Mg ×16 at 0.5791 0.5791 0.5791; neighbours 3 Mg at 3.07 Å, 9 Y at 3.33–3.54 Å
Ir ×16 at 0.6410 0.6410 0.1410; neighbours 9 Y at 2.81–3.50 Å
Volume 161.6 Å³ per formula unit, formation energy -2.36 eV per formula unit

### Mg2IrZn
Space group Fmmm (No. 69), 16 atoms in the conventional cell
Cell: a = 6.256 Å, b = 6.276 Å, c = 6.326 Å
Mg ×8 at 0.7500 0.2500 0.7500; neighbours 4 Ir at 2.72 Å, 4 Zn at 2.72 Å, 6 Mg at 3.13–3.16 Å
Zn ×4 at 0.5000 0.5000 0.0000; neighbours 8 Mg at 2.72 Å, 6 Ir at 3.13–3.16 Å
Ir ×4 at 0.5000 0.0000 0.0000; neighbours 8 Mg at 2.72 Å, 6 Zn at 3.13–3.16 Å
Volume 62.1 Å³ per formula unit, formation energy -0.85 eV per formula unit

### MgIrZn2
Space group I4/mmm (No. 139), 8 atoms in the conventional cell
Cell: a = 4.332 Å, c = 6.164 Å
Mg ×2 at 0.0000 0.0000 0.5000; neighbours 8 Zn at 2.66 Å, 6 Ir at 3.06–3.08 Å
Zn ×4 at 0.0000 0.5000 0.2500; neighbours 4 Ir at 2.66 Å, 4 Mg at 2.66 Å
Ir ×2 at 0.0000 0.0000 0.0000; neighbours 8 Zn at 2.66 Å, 6 Mg at 3.06–3.08 Å
Volume 57.8 Å³ per formula unit, formation energy -1.05 eV per formula unit

* * *

Crystal structures (±0.05 eV/atom)

### MnIr3
Space group P6_3/mmc (No. 194), 8 atoms in the conventional cell
Cell: a = 5.395 Å, c = 4.317 Å
Mn ×2 at 0.3333 0.6667 0.7500
Ir ×6 at 0.1681 0.3362 0.2500
Volume 54.4 Å³ per formula unit, formation energy -0.160 eV/atom

### Mn3Ir
Space group P6_3/mmc (No. 194), 8 atoms in the conventional cell
Cell: a = 5.289 Å, c = 4.277 Å
Mn ×6 at 0.1679 0.3358 0.2500
Ir ×2 at 0.6667 0.3333 0.2500
Volume 51.8 Å³ per formula unit, formation energy -0.178 eV/atom

### Mn3IrN
Space group Pm-3m (No. 221), 5 atoms in the conventional cell
Cell: a = 3.904 Å
Mn ×3 at 0.0000 0.5000 0.5000
Ir ×1 at 0.0000 0.0000 0.0000
N ×1 at 0.5000 0.5000 0.5000
Volume 59.5 Å³ per formula unit, formation energy -0.319 eV/atom